Relaxed crystal structure (calculated, ±3 kJ/mol per atom)

### Li2Fe2S3O12
Space group Pbcn (No. 60), 76 atoms in the conventional cell
Cell: a = 12.266 Å, b = 8.594 Å, c = 8.724 Å
Li ×8 at 0.6812 0.2145 0.7715; neighbours 4 O at 1.90–1.94 Å
Fe ×8 at 0.6117 0.2530 0.4543; neighbours 6 O at 2.03–2.19 Å
S ×4 at 0.5000 0.4509 0.7500; neighbours 4 O at 1.45–1.48 Å
S ×8 at 0.6493 0.1035 0.0998; neighbours 4 O at 1.45–1.48 Å
O ×8 at 0.5368 0.1429 0.0685; neighbours 1 S at 1.45 Å, 1 Fe at 2.06 Å
O ×8 at 0.5605 0.5436 0.8603; neighbours 1 S at 1.45 Å, 1 Fe at 2.03 Å
O ×8 at 0.5788 0.3489 0.6704; neighbours 1 S at 1.48 Å, 1 Li at 1.92 Å, 1 Fe at 2.10 Å
O ×8 at 0.6627 0.0673 0.6046; neighbours 1 S at 1.48 Å, 1 Li at 1.94 Å, 1 Fe at 2.16 Å
O ×8 at 0.6848 0.1675 0.2490; neighbours 1 S at 1.48 Å, 1 Li at 1.94 Å, 1 Fe at 2.13 Å
O ×8 at 0.7199 0.8329 0.4777; neighbours 1 S at 1.48 Å, 1 Li at 1.90 Å, 1 Fe at 2.19 Å
Volume 229.9 Å³ per formula unit, formation energy -3324 kJ/mol